## Crystal structures (calculated, ±0.7 kcal/mol per atom)

LiCoSiO4
Space group P6_422 (No. 181), 84 atoms in the conventional cell
Cell: a = 10.538 Å, c = 11.865 Å
Li ×6 at 0.5000 0.5000 0.3414; neighbours 4 O at 1.99 Å
Li ×3 at 0.5000 0.5000 0.6667; neighbours 4 O at 2.03 Å
Li ×3 at 0.0000 0.0000 0.5000; neighbours 4 O at 1.97 Å
Co ×6 at 0.7486 0.7486 0.1667; neighbours 4 O at 1.81–1.85 Å
Co ×6 at 0.7493 0.4987 0.5000; neighbours 4 O at 1.82 Å
Si ×6 at 0.7540 0.7540 0.6667; neighbours 4 O at 1.62 Å
Si ×6 at 0.7525 0.5050 0.0000; neighbours 4 O at 1.62 Å
O ×12 at 0.8851 0.8085 0.7582; neighbours 1 Si at 1.62 Å, 1 Co at 1.85 Å, 1 Li at 1.97 Å
O ×12 at 0.6947 0.6003 0.0675; neighbours 1 Si at 1.62 Å, 1 Co at 1.81 Å, 1 Li at 1.99 Å
O ×12 at 0.7071 0.5981 0.6052; neighbours 1 Si at 1.63 Å, 1 Co at 1.82 Å, 1 Li at 2.03 Å
O ×12 at 0.6113 0.4147 0.9193; neighbours 1 Si at 1.62 Å, 1 Co at 1.84 Å, 1 Li at 2.00 Å
Volume 95.1 Å³ per formula unit, formation energy -355 kcal/mol

---

LiCoSiO4
Space group Cc (No. 9), 28 atoms in the conventional cell
Cell: a = 9.370 Å, b = 4.703 Å, c = 8.673 Å, β = 116.44 °
Li ×4 at 0.8622 0.4114 0.8710; neighbours 4 O at 1.89–2.12 Å
Co ×4 at 0.6707 0.1357 0.5058; neighbours 4 O at 1.81–1.89 Å
Si ×4 at 0.5177 0.4001 0.7459; neighbours 4 O at 1.61–1.64 Å
O ×4 at 0.3549 0.5845 0.6988; neighbours 1 Si at 1.64 Å, 1 Co at 1.81 Å, 1 Li at 2.12 Å
O ×4 at 0.6747 0.5994 0.8499; neighbours 1 Si at 1.64 Å, 1 Co at 1.85 Å, 1 Li at 1.90 Å
O ×4 at 0.5285 0.1381 0.8718; neighbours 1 Si at 1.62 Å, 1 Co at 1.85 Å, 1 Li at 1.89 Å
O ×4 at 0.5174 0.2815 0.5717; neighbours 1 Si at 1.61 Å, 1 Co at 1.89 Å, 1 Li at 1.93 Å
Volume 85.6 Å³ per formula unit, formation energy -355 kcal/mol